# Relaxed crystal structure (calculated, from a machine-learned potential, ±0.03 eV per atom)

NiMn3Sn2P6O24
Space group P1 (No. 1), 36 atoms in the conventional cell
Cell: a = 8.246 Å, b = 8.361 Å, c = 8.471 Å, α = 61.20 °, β = 62.41 °, γ = 62.33 °
Mn ×1 at 0.1586 0.1477 0.1546
Mn ×1 at 0.3539 0.3510 0.3478
Mn ×1 at 0.6466 0.6498 0.6523
Ni ×1 at 0.8515 0.8566 0.8524
Sn ×1 at 0.0003 0.0015 0.0015
Sn ×1 at 0.5000 0.5001 0.5006
P ×1 at 0.4491 0.7477 0.0513
P ×1 at 0.5578 0.2489 0.9423
P ×1 at 0.9494 0.5471 0.2462
P ×1 at 0.2493 0.9460 0.5537
P ×1 at 0.7484 0.0489 0.4543
P ×1 at 0.0456 0.4608 0.7517
O ×1 at 0.3230 0.1089 0.4915
O ×1 at 0.5145 0.3147 0.0968
O ×1 at 0.8925 0.0609 0.2518
O ×1 at 0.1058 0.4932 0.3260
O ×1 at 0.8169 0.0275 0.5994
O ×1 at 0.5863 0.2549 0.4291
O ×1 at 0.0530 0.2546 0.9003
O ×1 at 0.2541 0.4335 0.6040
O ×1 at 0.4107 0.1829 0.9575
O ×1 at 0.4227 0.5880 0.2595
O ×1 at 0.7626 0.0971 0.9249
O ×1 at 0.9761 0.4031 0.1752
O ×1 at 0.0132 0.6078 0.8219
O ×1 at 0.2441 0.9009 0.0687
O ×1 at 0.5838 0.4116 0.7377
O ×1 at 0.6013 0.8137 0.0256
O ×1 at 0.7435 0.5720 0.3966
O ×1 at 0.9390 0.7532 0.0981
O ×1 at 0.4136 0.7430 0.5764
O ×1 at 0.1790 0.9593 0.4138
O ×1 at 0.8971 0.5131 0.6629
O ×1 at 0.1061 0.9330 0.7558
O ×1 at 0.4850 0.6724 0.9068
O ×1 at 0.6657 0.8945 0.5111
Volume 431.1 Å³ per formula unit, formation energy −79.59 eV per formula unit